## Relaxed crystal structure (computed, machine-learned potential, ±3 kJ/mol per atom)

Mn2Fe5Si8O24
Space group Pnnm (No. 58), 78 atoms in the conventional cell
Cell: a = 5.323 Å, b = 9.330 Å, c = 18.075 Å
Mn ×4 at 0.5000 0.0000 0.2400; neighbours 6 O at 2.09–2.50 Å
Fe ×4 at 0.5000 0.0000 0.4218; neighbours 6 O at 1.93–2.15 Å
Fe ×2 at 0.5000 0.5000 0.0000; neighbours 6 O at 2.02–2.15 Å
Fe ×4 at 0.5000 0.5000 0.1779; neighbours 6 O at 2.04–2.16 Å
Si ×8 at 0.6571 0.7039 0.3326; neighbours 4 O at 1.60–1.65 Å
Si ×8 at 0.6641 0.7899 0.0842; neighbours 4 O at 1.60–1.63 Å
O ×4 at 0.6540 0.8440 0.0000; neighbours 2 Si at 1.60 Å
O ×8 at 0.9192 0.6488 0.3722; neighbours 2 Si at 1.63–1.65 Å, 1 Mn at 2.50 Å
O ×4 at 0.1662 0.6034 0.0000; neighbours 3 Fe at 1.93–2.02 Å
O ×8 at 0.6782 0.6275 0.2535; neighbours 1 Si at 1.60 Å, 1 Fe at 2.04 Å, 1 Mn at 2.09 Å
O ×8 at 0.6560 0.8785 0.3320; neighbours 1 Si at 1.63 Å, 2 Fe at 2.15 Å, 1 Mn at 2.18 Å
O ×8 at 0.6724 0.6165 0.0891; neighbours 1 Si at 1.62 Å, 3 Fe at 2.06–2.15 Å
O ×8 at 0.9102 0.8539 0.1243; neighbours 2 Si at 1.61 Å
Volume 448.8 Å³ per formula unit, formation energy -9830 kJ/mol